# Tl2CuAsO4 polymorphs (computed, ±1.2 kcal/mol)

a) P2_1/c, 134.2 Å³ per formula unit, relative energy 0.0 kcal/mol; a = 8.529 Å, b = 5.313 Å, c = 11.974 Å, β = 98.2 °
   Tl (0.196, 0.226, 0.854): 4 O at 2.52–2.92 Å
   Tl (0.493, 0.246, 0.111): 3 O at 2.53–2.74 Å
   Cu (0.988, 0.708, 0.417): 2 O at 1.87 Å
   As (0.784, 0.254, 0.869): 4 O at 1.68–1.71 Å
   O (0.920, 0.402, 0.803): 1 As at 1.69 Å, 2 Tl at 2.52–2.64 Å
   O (0.796, 0.936, 0.850): 1 As at 1.71 Å, 1 Cu at 1.89 Å, 2 Tl at 2.69–2.74 Å
   O (0.184, 0.679, 0.991): 1 As at 1.70 Å, 1 Cu at 1.87 Å, 1 Tl at 2.92 Å
   O (0.401, 0.841, 0.684): 1 As at 1.68 Å, 2 Tl at 2.53 Å
b) P2_1, 134.0 Å³ per formula unit, relative energy 2.4 kcal/mol; a = 5.783 Å, b = 5.415 Å, c = 8.620 Å, β = 97.0 °
   Tl (0.264, 0.505, 0.807): 5 O at 2.56–3.01 Å
   Tl (0.229, 0.992, 0.494): 4 O at 2.52–3.04 Å
   Cu (0.195, 0.954, 0.011): 3 O at 1.88–2.39 Å
   As (0.254, 0.512, 0.218): 4 O at 1.68–1.71 Å
   O (0.673, 0.317, 0.796): 1 As at 1.71 Å, 1 Cu at 1.90 Å, 2 Tl at 2.59–2.79 Å
   O (0.650, 0.922, 0.598): 1 As at 1.68 Å, 2 Tl at 2.52–2.58 Å
   O (0.959, 0.503, 0.191): 1 As at 1.70 Å, 1 Cu at 1.88 Å, 3 Tl at 2.98–3.04 Å
   O (0.373, 0.342, 0.084): 1 As at 1.68 Å, 1 Cu at 2.39 Å, 2 Tl at 2.56–2.85 Å

---

# Tl2CuSe2 polymorphs (±3 kJ/mol)

a) P4/mmm, 121.6 Å³ per formula unit, relative energy 144.1 kJ/mol
   Tl: 1 Se at 3.13 Å
   Cu: 2 Se at 2.28 Å
   Se: 1 Cu at 2.28 Å, 1 Tl at 3.13 Å
b) Cmmm, 117.1 Å³ per formula unit, relative energy 0.0 kJ/mol
   Tl: 8 Se at 3.08–3.66 Å
   Cu: 2 Se at 2.28 Å
   Se: 1 Cu at 2.28 Å, 8 Tl at 3.08–3.66 Å

---

# Tl2Fe3Se4 polymorphs (±7 meV/atom)

a) C222, 210.0 Å³ per formula unit, energy above the lowest 0 meV/atom; a = 5.546 Å, b = 13.651 Å, c = 5.546 Å
   Tl (0.750, 0.750, 0.255): 8 Se at 3.37–3.42 Å
   Fe (0.000, 0.000, 0.500): 4 Se at 2.44 Å
   Fe (0.000, 0.000, 0.000): 4 Se at 2.44 Å
   Fe (0.500, 0.000, 0.500): 4 Se at 2.44 Å
   Se (0.750, 0.893, 0.750): 3 Fe at 2.44 Å, 4 Tl at 3.37–3.42 Å
b) P2/c, 210.6 Å³ per formula unit, energy above the lowest 0 meV/atom; a = 7.394 Å, b = 5.558 Å, c = 11.048 Å, β = 111.9 °
   Tl (0.000, 0.996, 0.750): 8 Se at 3.38–3.41 Å
   Tl (0.000, 0.500, 0.500): 8 Se at 3.38–3.43 Å
   Fe (0.500, 0.250, 0.496): 4 Se at 2.43–2.45 Å
   Fe (0.500, 0.751, 0.250): 4 Se at 2.44 Å
   Se (0.714, 0.493, 0.677): 3 Fe at 2.44 Å, 4 Tl at 3.38–3.41 Å
   Se (0.286, 0.005, 0.570): 3 Fe at 2.43–2.45 Å, 4 Tl at 3.38–3.43 Å